## Crystal structures (computed, ±0.03 eV per atom)

### Bi3SiO7
Space group P1 (No. 1), 22 atoms in the conventional cell
Cell: a = 5.285 Å, b = 8.085 Å, c = 8.170 Å, α = 61.22 °, β = 89.26 °, γ = 88.77 °
Si ×1 at 0.6691 0.6808 0.6621; neighbours 4 O at 1.62–1.68 Å
Si ×1 at 0.1850 0.3399 0.3374; neighbours 4 O at 1.62–1.66 Å
Bi ×1 at 0.1987 0.9135 0.3352; neighbours 5 O at 2.10–2.78 Å
Bi ×1 at 0.1686 0.3638 0.7516; neighbours 7 O at 2.09–2.91 Å
Bi ×1 at 0.7023 0.2175 0.1116; neighbours 5 O at 2.11–2.83 Å
Bi ×1 at 0.2047 0.7438 0.9221; neighbours 6 O at 2.02–2.63 Å
Bi ×1 at 0.7017 0.6393 0.2627; neighbours 7 O at 2.16–2.92 Å
Bi ×1 at 0.7020 0.0924 0.6514; neighbours 6 O at 2.13–2.67 Å
O ×1 at 0.8325 0.9264 0.2221; neighbours 3 Bi at 2.13–2.30 Å
O ×1 at 0.5645 0.5933 0.5334; neighbours 1 Si at 1.63 Å, 2 Bi at 2.18–2.81 Å
O ×1 at 0.8090 0.2555 0.8450; neighbours 3 Bi at 2.09–2.57 Å
O ×1 at 0.9739 0.6341 0.7084; neighbours 1 Si at 1.65 Å, 2 Bi at 2.27–2.63 Å
O ×1 at 0.6132 0.9053 0.5461; neighbours 1 Si at 1.62 Å, 2 Bi at 2.13–2.78 Å
O ×1 at 0.4826 0.5924 0.8526; neighbours 1 Si at 1.68 Å, 2 Bi at 2.13–2.91 Å
O ×1 at 0.3278 0.1449 0.0881; neighbours 3 Bi at 2.10–2.59 Å
O ×1 at 0.8407 0.8304 0.9035; neighbours 3 Bi at 2.02–2.68 Å
O ×1 at 0.0827 0.4736 0.1202; neighbours 1 Si at 1.66 Å, 2 Bi at 2.11–2.92 Å
O ×1 at 0.0566 0.1361 0.3986; neighbours 1 Si at 1.63 Å, 3 Bi at 2.21–2.83 Å
O ×1 at 0.4895 0.3358 0.3539; neighbours 1 Si at 1.62 Å, 3 Bi at 2.48–2.80 Å
O ×1 at 0.3280 0.7477 0.1581; neighbours 3 Bi at 2.06–2.48 Å
O ×1 at 0.0500 0.4147 0.4732; neighbours 1 Si at 1.65 Å, 2 Bi at 2.20–2.56 Å
O ×1 at 0.3180 0.0187 0.7627; neighbours 3 Bi at 2.06–2.84 Å
Volume 153.0 Å³ per formula unit, formation energy -17.85 eV per formula unit

---

### Bi2SiO5
Space group Cmc2_1 (No. 36), 32 atoms in the conventional cell
Cell: a = 15.122 Å, b = 5.446 Å, c = 5.301 Å
Si ×4 at 0.0000 0.6785 0.7015; neighbours 4 O at 1.61–1.66 Å
Bi ×8 at 0.8353 0.7829 0.2557; neighbours 6 O at 2.14–2.55 Å
O ×8 at 0.7477 0.5150 0.4804; neighbours 4 Bi at 2.14–2.55 Å
O ×8 at 0.9086 0.8273 0.6794; neighbours 1 Si at 1.61 Å, 2 Bi at 2.43–2.52 Å
O ×4 at 0.5000 0.9743 0.4695; neighbours 2 Si at 1.65 Å
Volume 109.1 Å³ per formula unit, formation energy -15.73 eV per formula unit

---

### Bi15SiO25
Space group P1 (No. 1), 164 atoms in the conventional cell
Cell: a = 14.201 Å, b = 14.210 Å, c = 16.659 Å, α = 64.80 °, β = 64.78 °, γ = 60.02 °
Si: neighbours 4 O at 1.64 Å
Bi: neighbours 5 O at 2.04–2.74 Å
O: neighbours 3 Bi at 2.04–2.74 Å, 0 to 1 Si at 1.64 Å
Volume 633.9 Å³ per formula unit, formation energy -53.89 eV per formula unit

---

### Sr3Bi9Ta7SiO36
Space group P1 (No. 1), 56 atoms in the conventional cell
Cell: a = 5.431 Å, b = 10.897 Å, c = 13.808 Å, α = 112.86 °, β = 100.89 °, γ = 90.12 °
Sr ×1 at 0.2474 0.7496 0.9930; neighbours 12 O at 2.51–3.11 Å
Sr ×1 at 0.7527 0.4990 0.9951; neighbours 12 O at 2.53–3.13 Å
Sr ×1 at 0.7544 0.0059 0.9925; neighbours 12 O at 2.52–3.14 Å
Ta ×1 at 0.3343 0.0974 0.1744; neighbours 6 O at 1.83–2.24 Å
Ta ×1 at 0.3338 0.5945 0.1697; neighbours 6 O at 1.85–2.19 Å
Ta ×1 at 0.1686 0.4118 0.8319; neighbours 6 O at 1.91–2.06 Å
Ta ×1 at 0.1596 0.9295 0.8229; neighbours 6 O at 1.85–2.18 Å
Ta ×1 at 0.8368 0.8452 0.1688; neighbours 6 O at 1.85–2.18 Å
Ta ×1 at 0.8454 0.3494 0.1767; neighbours 6 O at 1.81–2.42 Å
Ta ×1 at 0.6664 0.6734 0.8312; neighbours 6 O at 1.90–2.06 Å
Si ×1 at 0.6770 0.1779 0.8336; neighbours 6 O at 1.74–1.90 Å
Bi ×1 at 0.4247 0.9355 0.4041; neighbours 6 O at 2.16–2.64 Å
Bi ×1 at 0.4416 0.4360 0.4103; neighbours 6 O at 2.16–2.72 Å
Bi ×1 at 0.2937 0.2327 0.9885; neighbours 8 O at 2.19–2.83 Å
Bi ×1 at 0.0262 0.5262 0.6087; neighbours 6 O at 2.14–2.58 Å
Bi ×1 at 0.0227 0.0315 0.6077; neighbours 6 O at 2.18–2.57 Å
Bi ×1 at 0.9729 0.1923 0.4126; neighbours 6 O at 2.20–2.72 Å
Bi ×1 at 0.9716 0.6888 0.4068; neighbours 6 O at 2.19–2.67 Å
Bi ×1 at 0.5800 0.2685 0.6240; neighbours 6 O at 2.17–2.78 Å
Bi ×1 at 0.5691 0.7774 0.6060; neighbours 6 O at 2.17–2.59 Å
O ×1 at 0.3680 0.1717 0.3207; neighbours 1 Ta at 1.83 Å, 2 Bi at 2.65 Å
O ×1 at 0.3563 0.6725 0.3165; neighbours 1 Ta at 1.85 Å, 2 Bi at 2.60–2.64 Å
O ×1 at 0.9189 0.5580 0.8541; neighbours 2 Ta at 1.93–2.06 Å, 2 Sr at 2.58–2.61 Å
O ×1 at 0.9029 0.0671 0.8496; neighbours 1 Si at 1.77 Å, 1 Ta at 2.02 Å, 1 Sr at 2.57 Å, 1 Bi at 2.68 Å
O ×1 at 0.9486 0.8177 0.8595; neighbours 2 Ta at 1.94–2.06 Å, 2 Sr at 2.55 Å
O ×1 at 0.9252 0.3030 0.8565; neighbours 1 Si at 1.81 Å, 1 Ta at 1.94 Å, 1 Sr at 2.57 Å, 1 Bi at 2.76 Å
O ×1 at 0.7444 0.3704 0.5034; neighbours 4 Bi at 2.14–2.61 Å
O ×1 at 0.7381 0.8701 0.5011; neighbours 4 Bi at 2.18–2.42 Å
O ×1 at 0.7553 0.1198 0.5070; neighbours 4 Bi at 2.17–2.47 Å
O ×1 at 0.7582 0.6197 0.5022; neighbours 4 Bi at 2.17–2.40 Å
O ×1 at 0.5457 0.7386 0.1635; neighbours 2 Ta at 1.93–1.98 Å, 2 Sr at 2.64–3.13 Å
O ×1 at 0.5318 0.2431 0.1593; neighbours 2 Ta at 1.98–2.01 Å, 1 Bi at 2.43 Å, 1 Sr at 3.14 Å
O ×1 at 0.6155 0.9889 0.1599; neighbours 2 Ta at 1.93–2.00 Å, 2 Sr at 2.63–3.11 Å
O ×1 at 0.6169 0.4865 0.1613; neighbours 2 Ta at 1.93–1.99 Å, 1 Sr at 2.59 Å
O ×1 at 0.0451 0.8539 0.6752; neighbours 1 Ta at 1.85 Å, 2 Bi at 2.45–2.59 Å
O ×1 at 0.0362 0.3515 0.6812; neighbours 1 Ta at 1.91 Å, 2 Bi at 2.47–2.50 Å
O ×1 at 0.2837 0.5119 0.9944; neighbours 2 Ta at 2.04–2.19 Å, 3 Sr at 2.55–2.89 Å
O ×1 at 0.2847 0.0340 0.9961; neighbours 2 Ta at 2.18–2.24 Å, 1 Bi at 2.21 Å, 3 Sr at 2.58–3.09 Å
O ×1 at 0.9613 0.9214 0.3153; neighbours 1 Ta at 1.85 Å, 2 Bi at 2.56–2.72 Å
O ×1 at 0.9459 0.4223 0.3217; neighbours 1 Ta at 1.81 Å, 2 Bi at 2.67–2.72 Å
O ×1 at 0.3967 0.5564 0.8262; neighbours 2 Ta at 1.91–2.04 Å, 2 Sr at 2.71–3.00 Å
O ×1 at 0.4094 0.0734 0.8306; neighbours 1 Si at 1.83 Å, 1 Ta at 2.03 Å, 1 Bi at 2.40 Å, 1 Sr at 2.96 Å
O ×1 at 0.4332 0.8183 0.8335; neighbours 2 Ta at 1.94–2.02 Å, 2 Sr at 2.66–2.92 Å
O ×1 at 0.4462 0.3028 0.8305; neighbours 1 Si at 1.86 Å, 1 Ta at 1.92 Å, 1 Sr at 2.70 Å, 1 Bi at 2.83 Å
O ×1 at 0.2377 0.3721 0.5050; neighbours 4 Bi at 2.16–2.78 Å
O ×1 at 0.2365 0.8704 0.5023; neighbours 4 Bi at 2.16–2.55 Å
O ×1 at 0.2589 0.1195 0.5080; neighbours 4 Bi at 2.20–2.48 Å
O ×1 at 0.2609 0.6216 0.5042; neighbours 4 Bi at 2.19–2.58 Å
O ×1 at 0.7121 0.7620 0.9950; neighbours 2 Ta at 2.05–2.18 Å, 4 Sr at 2.52–2.92 Å
O ×1 at 0.6925 0.2507 0.9844; neighbours 1 Si at 1.90 Å, 1 Bi at 2.19 Å, 1 Ta at 2.42 Å, 2 Sr at 2.67–2.73 Å
O ×1 at 0.0429 0.6941 0.1350; neighbours 2 Ta at 1.95–2.01 Å, 2 Sr at 2.53–2.68 Å
O ×1 at 0.0340 0.1947 0.1434; neighbours 2 Ta at 1.92–2.02 Å, 1 Sr at 2.52 Å
O ×1 at 0.0964 0.9445 0.1326; neighbours 2 Ta at 1.93–2.02 Å, 2 Sr at 2.51–2.70 Å
O ×1 at 0.0898 0.4432 0.1367; neighbours 2 Ta at 1.95 Å, 1 Sr at 2.67 Å, 1 Bi at 2.81 Å
O ×1 at 0.6452 0.6168 0.6810; neighbours 1 Ta at 1.90 Å, 2 Bi at 2.36–2.51 Å
O ×1 at 0.6459 0.1186 0.6949; neighbours 1 Si at 1.74 Å, 2 Bi at 2.21–2.57 Å
Volume 736.8 Å³ per formula unit, formation energy -136.35 eV per formula unit

---

### Sr3Bi9Ta7SiO36
Space group P1 (No. 1), 56 atoms in the conventional cell
Cell: a = 5.448 Å, b = 5.467 Å, c = 24.862 Å, α = 90.43 °, β = 90.44 °, γ = 90.13 °
Sr ×1 at 0.2538 0.9860 0.0023; neighbours 12 O at 2.51–3.24 Å
Sr ×1 at 0.7383 0.9848 0.4948; neighbours 12 O at 2.54–3.08 Å
Sr ×1 at 0.7545 0.4850 0.0022; neighbours 12 O at 2.52–3.24 Å
Ta ×1 at 0.2527 0.4774 0.9170; neighbours 6 O at 1.92–2.03 Å
Ta ×1 at 0.2459 0.9790 0.5840; neighbours 6 O at 1.83–2.21 Å
Ta ×1 at 0.7598 0.9772 0.0886; neighbours 6 O at 1.84–2.26 Å
Ta ×1 at 0.2468 0.9951 0.4125; neighbours 6 O at 1.85–2.14 Å
Ta ×1 at 0.7485 0.9773 0.9168; neighbours 6 O at 1.91–2.04 Å
Ta ×1 at 0.7366 0.4742 0.5839; neighbours 6 O at 1.82–2.36 Å
Ta ×1 at 0.2535 0.4788 0.0891; neighbours 6 O at 1.82–2.28 Å
Si ×1 at 0.7327 0.4833 0.4176; neighbours 6 O at 1.71–1.98 Å
Bi ×1 at 0.2001 0.5286 0.4875; neighbours 9 O at 2.22–2.90 Å
Bi ×1 at 0.7831 0.5455 0.2066; neighbours 6 O at 2.13–2.61 Å
Bi ×1 at 0.2606 0.5305 0.7029; neighbours 6 O at 2.18–2.71 Å
Bi ×1 at 0.2179 0.0595 0.8043; neighbours 6 O at 2.16–2.65 Å
Bi ×1 at 0.7514 0.0854 0.3119; neighbours 6 O at 2.16–2.71 Å
Bi ×1 at 0.2487 0.0263 0.2101; neighbours 6 O at 2.20–2.79 Å
Bi ×1 at 0.7200 0.0313 0.7024; neighbours 6 O at 2.17–2.64 Å
Bi ×1 at 0.7733 0.5583 0.8038; neighbours 6 O at 2.16–2.62 Å
Bi ×1 at 0.2946 0.5510 0.3078; neighbours 6 O at 2.16–2.53 Å
O ×1 at 0.2929 0.4610 0.9980; neighbours 2 Ta at 2.02–2.28 Å, 4 Sr at 2.52–2.94 Å
O ×1 at 0.7890 0.4778 0.4896; neighbours 1 Si at 1.81 Å, 1 Bi at 2.26 Å, 1 Ta at 2.36 Å, 2 Sr at 2.71–2.79 Å
O ×1 at 0.7152 0.9659 0.9982; neighbours 2 Ta at 2.03–2.26 Å, 4 Sr at 2.52–2.94 Å
O ×1 at 0.2118 0.9329 0.4957; neighbours 2 Ta at 2.11–2.21 Å, 1 Bi at 2.22 Å, 2 Sr at 2.60–2.88 Å
O ×1 at 0.7053 0.4543 0.3492; neighbours 1 Si at 1.71 Å, 2 Bi at 2.23–2.51 Å
O ×1 at 0.1879 0.4525 0.8406; neighbours 1 Ta at 1.93 Å, 2 Bi at 2.33–2.50 Å
O ×1 at 0.2869 0.9759 0.6573; neighbours 1 Ta at 1.83 Å, 2 Bi at 2.62–2.70 Å
O ×1 at 0.8055 0.9608 0.1617; neighbours 1 Ta at 1.84 Å, 2 Bi at 2.54–2.71 Å
O ×1 at 0.2866 0.9741 0.3387; neighbours 1 Ta at 1.85 Å, 2 Bi at 2.43–2.69 Å
O ×1 at 0.8100 0.9535 0.8405; neighbours 1 Ta at 1.93 Å, 2 Bi at 2.35–2.47 Å
O ×1 at 0.7043 0.4662 0.6566; neighbours 1 Ta at 1.82 Å, 2 Bi at 2.64–2.71 Å
O ×1 at 0.2115 0.4843 0.1618; neighbours 1 Ta at 1.82 Å, 2 Bi at 2.61–2.79 Å
O ×1 at 0.0044 0.2676 0.2571; neighbours 4 Bi at 2.19–2.53 Å
O ×1 at 0.4816 0.2616 0.7503; neighbours 4 Bi at 2.17–2.62 Å
O ×1 at 0.0051 0.7596 0.7497; neighbours 4 Bi at 2.16–2.45 Å
O ×1 at 0.5188 0.7636 0.2541; neighbours 4 Bi at 2.16–2.59 Å
O ×1 at 0.0254 0.7621 0.2551; neighbours 4 Bi at 2.13–2.71 Å
O ×1 at 0.5087 0.7601 0.7503; neighbours 4 Bi at 2.18–2.65 Å
O ×1 at 0.9848 0.2608 0.7497; neighbours 4 Bi at 2.16–2.41 Å
O ×1 at 0.5071 0.2685 0.2563; neighbours 4 Bi at 2.16–2.48 Å
O ×1 at 0.9959 0.2333 0.0708; neighbours 2 Ta at 1.95–1.99 Å, 2 Sr at 2.56–2.59 Å
O ×1 at 0.4741 0.2385 0.5645; neighbours 2 Ta at 1.95–1.98 Å, 1 Sr at 2.65 Å, 1 Bi at 2.90 Å
O ×1 at 0.0364 0.7474 0.9294; neighbours 2 Ta at 1.92–2.04 Å, 2 Sr at 2.51–2.79 Å
O ×1 at 0.5064 0.7114 0.4250; neighbours 1 Si at 1.76 Å, 1 Ta at 2.12 Å, 1 Bi at 2.50 Å, 1 Sr at 2.60 Å
O ×1 at 0.0166 0.7330 0.0695; neighbours 2 Ta at 1.96–1.99 Å, 2 Sr at 2.54–2.57 Å
O ×1 at 0.5236 0.7449 0.5682; neighbours 2 Ta at 1.92–2.02 Å, 1 Sr at 2.54 Å, 1 Bi at 2.90 Å
O ×1 at 0.9668 0.2473 0.9291; neighbours 2 Ta at 1.91–2.03 Å, 2 Sr at 2.52–2.79 Å
O ×1 at 0.4971 0.2357 0.4272; neighbours 1 Si at 1.88 Å, 1 Ta at 1.92 Å, 1 Sr at 2.54 Å, 1 Bi at 2.73 Å
O ×1 at 0.9629 0.1867 0.5762; neighbours 2 Ta at 1.93–2.01 Å, 1 Sr at 2.59 Å
O ×1 at 0.4929 0.2102 0.0838; neighbours 2 Ta at 1.94–1.97 Å, 2 Sr at 2.69–2.91 Å
O ×1 at 0.9989 0.6914 0.4160; neighbours 1 Si at 1.84 Å, 1 Ta at 2.14 Å, 1 Bi at 2.27 Å, 1 Sr at 2.90 Å
O ×1 at 0.5497 0.6669 0.9137; neighbours 2 Ta at 1.92–2.01 Å, 2 Sr at 2.66–3.24 Å
O ×1 at 0.0312 0.6808 0.5768; neighbours 2 Ta at 1.97–2.01 Å, 1 Bi at 2.55 Å, 1 Sr at 3.08 Å
O ×1 at 0.5208 0.7099 0.0817; neighbours 2 Ta at 1.94–1.96 Å, 2 Sr at 2.66–2.88 Å
O ×1 at 0.9777 0.2168 0.4161; neighbours 1 Ta at 1.91 Å, 1 Si at 1.98 Å, 1 Sr at 2.68 Å, 1 Bi at 2.73 Å
O ×1 at 0.4529 0.1667 0.9133; neighbours 2 Ta at 1.92–2.02 Å, 2 Sr at 2.67–3.24 Å
Volume 740.5 Å³ per formula unit, formation energy -136.23 eV per formula unit

---

### Zn3Bi2Si3O12
Space group Ia-3d (No. 230), 160 atoms in the conventional cell
Cell: a = 12.273 Å
Zn ×24 at 0.1250 0.0000 0.2500
Si ×24 at 0.7500 0.1250 0.0000; neighbours 4 O at 1.65 Å
Bi ×16 at 0.2500 0.7500 0.7500; neighbours 6 O at 2.28 Å
O ×96 at 0.3295 0.0381 0.5641; neighbours 1 Si at 1.65 Å, 1 Bi at 2.28 Å
Volume 231.1 Å³ per formula unit, formation energy -39.87 eV per formula unit
Same arrangement of atoms: Zn3Bi2Ge3O12

---

## Crystal structure (±0.03 eV/atom)

### Zn3Bi2Si4O14
Space group P1 (No. 1), 46 atoms in the conventional cell
Cell: a = 8.969 Å, b = 9.114 Å, c = 9.745 Å, α = 66.54 °, β = 62.93 °, γ = 63.34 °
Zn ×1 at 0.0207 0.4124 0.8965
Zn ×1 at 0.2700 0.1054 0.6358
Zn ×1 at 0.6124 0.9521 0.4130
Zn ×1 at 0.5858 0.7246 0.2515
Zn ×1 at 0.1460 0.5843 0.0016
Zn ×1 at 0.4452 0.2378 0.7536
Si ×1 at 0.4770 0.3315 0.2885
Si ×1 at 0.9085 0.8155 0.8029
Si ×1 at 0.5127 0.8647 0.8877
Si ×1 at 0.7363 0.3534 0.3879
Si ×1 at 0.1134 0.1879 0.1937
Si ×1 at 0.4840 0.1137 0.1237
Si ×1 at 0.2645 0.6138 0.6259
Si ×1 at 0.4962 0.6903 0.7059
Bi ×1 at 0.2267 0.7581 0.2571
Bi ×1 at 0.8186 0.2458 0.7630
Bi ×1 at 0.9240 0.9951 0.0869
Bi ×1 at 0.9278 0.5576 0.4284
O ×1 at 0.2346 0.4308 0.7003
O ×1 at 0.0553 0.2562 0.5878
O ×1 at 0.5171 0.1427 0.9428
O ×1 at 0.1340 0.7540 0.0799
O ×1 at 0.6955 0.5691 0.6300
O ×1 at 0.9363 0.2201 0.3463
O ×1 at 0.3906 0.6539 0.4449
O ×1 at 0.9310 0.9628 0.8397
O ×1 at 0.0704 0.7640 0.6405
O ×1 at 0.3417 0.6059 0.7600
O ×1 at 0.8593 0.8259 0.3653
O ×1 at 0.3000 0.4908 0.2897
O ×1 at 0.5341 0.2596 0.1363
O ×1 at 0.6139 0.9381 0.2054
O ×1 at 0.2863 0.1083 0.2470
O ×1 at 0.1095 0.0488 0.1320
O ×1 at 0.1320 0.3577 0.0565
O ×1 at 0.6437 0.3800 0.2653
O ×1 at 0.4612 0.1771 0.4443
O ×1 at 0.7165 0.8669 0.7896
O ×1 at 0.4955 0.7054 0.8649
O ×1 at 0.9351 0.2484 0.9103
O ×1 at 0.4333 0.8695 0.5895
O ×1 at 0.4725 0.8031 0.0832
O ×1 at 0.9373 0.6435 0.9410
O ×1 at 0.6392 0.2995 0.5726
O ×1 at 0.3822 0.0355 0.8070
O ×1 at 0.7720 0.5381 0.3244
Volume 307.4 Å³ per formula unit, formation energy −2.277 eV/atom